Reactions of solids, 0 K (computed, machine-learned potential)

ZrSe2 + Sm2Se3 -> Sm2ZrSe5
Formation energies (eV): ZrSe2 -4.56; Sm2Se3 -10.88; Sm2ZrSe5 -15.64.
ΔE = 1×(-15.64) − 1×(-4.56) − 1×(-10.88) = -0.20 ± 0.2 eV

AlI3 + TlI -> TlAlI4
Formation energies (eV): AlI3 -3.14; TlI -1.28; TlAlI4 -4.75.
ΔE = 1×(-4.75) − 1×(-3.14) − 1×(-1.28) = -0.33 ± 0.04 eV

In2Se3 + Ga2Se3 -> 2 InGaSe3
Formation energies (eV): In2Se3 -3.30; Ga2Se3 -3.71; InGaSe3 -3.54.
ΔE = 2×(-3.54) − 1×(-3.30) − 1×(-3.71) = -0.07 ± 0.3 eV

BaO + Sm2O3 -> BaSm2O4
Formation energies (eV): BaO -5.73; Sm2O3 -18.84; BaSm2O4 -24.80.
ΔE = 1×(-24.80) − 1×(-5.73) − 1×(-18.84) = -0.23 ± 0.12 eV

3 Ga2O3 + 5 BaO -> Ba5Ga6O14
Formation energies (eV): Ga2O3 -11.39; BaO -5.73; Ba5Ga6O14 -66.25.
ΔE = 1×(-66.25) − 3×(-11.39) − 5×(-5.73) = -3.43 ± 0.4 eV

CrN + 2 CeN -> Ce2CrN3
Formation energies (eV): CrN -1.21; CeN -3.19; Ce2CrN3 -8.00.
ΔE = 1×(-8.00) − 1×(-1.21) − 2×(-3.19) = -0.41 ± 0.2 eV


KF + 2 AsF3 ⟶ KAs2F7   -12 ± 1.7 kcal/mol
CdSe + Ho2Se3 ⟶ CdHo2Se4   -1 ± 5 kcal/mol
3 SnS2 + 7 BaS ⟶ Ba7Sn3S13   -45 ± 12 kcal/mol
BaO + 4 B2O3 ⟶ BaB8O13   -65 ± 8 kcal/mol
KF + 3 HF ⟶ KH3F4   -26 ± 6 kcal/mol
La2O3 + 5 Nb2O5 ⟶ 2 LaNb5O14   -57 ± 15 kcal/mol


HfBr4 + 2 CsBr = Cs2HfBr6   -40 ± 1.5 kcal/mol
2 Mn3N2 + Sr3N2 = 3 SrMn2N2   -26 ± 12 kcal/mol
P2O5 + 2 K2O = K4P2O7   -227 ± 5 kcal/mol


2 FeS + BaS ⟶ BaFe2S3   -18 ± 13 kJ/mol
3 Cs2O + La2O3 ⟶ 2 Cs3LaO3   2 ± 20 kJ/mol
CdTe + 2 BaTe ⟶ Ba2CdTe3   -1 ± 17 kJ/mol
2 GeO2 + 3 Cs2O ⟶ Cs6Ge2O7   -654 ± 20 kJ/mol
3 MnO2 + 2 CaO ⟶ Ca2Mn3O8   -183 ± 20 kJ/mol
2 BaF2 + 7 ZnF2 ⟶ Ba2Zn7F18   -46 ± 19 kJ/mol